Crystal structures (calculated, machine-learned potential, ±3 kJ/mol per atom)

### BaYI5
Space group C2/c (No. 15), 28 atoms in the conventional cell
Cell: a = 13.010 Å, b = 9.012 Å, c = 11.766 Å, β = 112.29 °
Ba ×4 at 0.0000 0.5353 0.2500; neighbours 7 I at 3.42–3.78 Å
Y ×4 at 0.0000 0.0000 0.5000; neighbours 6 I at 2.95–3.02 Å
I ×8 at 0.2760 0.6238 0.3713; neighbours 1 Y at 2.95 Å, 1 Ba at 3.42 Å
I ×8 at 0.9089 0.3080 0.9945; neighbours 1 Y at 3.01 Å, 2 Ba at 3.45–3.78 Å
I ×4 at 0.0000 0.9223 0.2500; neighbours 2 Y at 3.02 Å, 1 Ba at 3.49 Å
Volume 319.1 Å³ per formula unit, formation energy -1172 kJ/mol

### Ca3Fe6Sn2O16
Space group Pm (No. 6), 27 atoms in the conventional cell
Cell: a = 9.193 Å, b = 3.061 Å, c = 10.754 Å, β = 90.46 °
Ca ×1 at 0.2521 0.0000 0.1582; neighbours 8 O at 2.37–2.57 Å
Ca ×1 at 0.7566 0.0000 0.3409; neighbours 8 O at 2.36–2.53 Å
Ca ×1 at 0.7441 0.5000 0.8464; neighbours 8 O at 2.37–2.49 Å
Fe ×1 at 0.9352 0.0000 0.1128; neighbours 6 O at 1.98–2.10 Å
Fe ×1 at 0.4348 0.0000 0.3884; neighbours 6 O at 1.91–2.09 Å
Fe ×1 at 0.0682 0.5000 0.8921; neighbours 6 O at 1.97–2.11 Å
Fe ×1 at 0.5522 0.5000 0.6038; neighbours 6 O at 1.93–2.21 Å
Fe ×1 at 0.0942 0.5000 0.3965; neighbours 6 O at 1.98–2.19 Å
Fe ×1 at 0.5850 0.5000 0.1104; neighbours 6 O at 1.97–2.13 Å
Sn ×1 at 0.9248 0.0000 0.6058; neighbours 6 O at 2.02–2.11 Å
Sn ×1 at 0.4125 0.0000 0.8905; neighbours 6 O at 1.99–2.12 Å
O ×1 at 0.6157 0.0000 0.9758; neighbours 1 Sn at 2.07 Å, 2 Fe at 2.13 Å, 2 Ca at 2.39 Å
O ×1 at 0.1138 0.0000 0.5117; neighbours 2 Fe at 1.98 Å, 1 Sn at 2.02 Å
O ×1 at 0.3812 0.5000 0.0245; neighbours 1 Fe at 2.08 Å, 2 Sn at 2.12 Å, 2 Ca at 2.42 Å
O ×1 at 0.8767 0.5000 0.4773; neighbours 2 Sn at 2.11 Å, 1 Fe at 2.19 Å, 2 Ca at 2.39 Å
O ×1 at 0.9162 0.0000 0.9296; neighbours 3 Fe at 1.98–2.11 Å, 2 Ca at 2.37 Å
O ×1 at 0.4327 0.0000 0.5657; neighbours 3 Fe at 1.91–1.93 Å
O ×1 at 0.0791 0.5000 0.0766; neighbours 3 Fe at 1.99–2.06 Å, 2 Ca at 2.37 Å
O ×1 at 0.5839 0.5000 0.4184; neighbours 3 Fe at 2.02–2.08 Å, 2 Ca at 2.36 Å
O ×1 at 0.7099 0.0000 0.6662; neighbours 1 Sn at 2.09 Å, 2 Fe at 2.21 Å, 2 Ca at 2.49 Å
O ×1 at 0.1986 0.0000 0.8628; neighbours 2 Fe at 1.97 Å, 1 Sn at 1.99 Å
O ×1 at 0.2959 0.5000 0.3301; neighbours 3 Fe at 1.99–2.09 Å, 2 Ca at 2.43 Å
O ×1 at 0.7911 0.5000 0.1624; neighbours 3 Fe at 1.97–2.10 Å, 2 Ca at 2.48 Å
O ×1 at 0.0222 0.0000 0.2814; neighbours 3 Fe at 1.98–2.07 Å, 2 Ca at 2.50–2.53 Å
O ×1 at 0.5243 0.0000 0.2132; neighbours 3 Fe at 1.97–2.06 Å, 2 Ca at 2.53–2.57 Å
O ×1 at 0.9673 0.5000 0.7245; neighbours 1 Fe at 2.02 Å, 2 Sn at 2.03 Å, 1 Ca at 2.44 Å
O ×1 at 0.4829 0.5000 0.7842; neighbours 2 Sn at 2.02 Å, 1 Fe at 2.05 Å, 1 Ca at 2.49 Å
Volume 302.6 Å³ per formula unit, formation energy -5509 kJ/mol